## Relaxed crystal structures (calculated, ±0.05 eV per atom)

### Li2NiCPO7
Space group P2_1/m (No. 11), 24 atoms in the conventional cell
Cell: a = 4.943 Å, b = 6.119 Å, c = 8.212 Å, β = 92.96 °
Li ×4 at 0.2130 0.0042 0.2642
Ni ×2 at 0.2228 0.7500 0.8413
P ×2 at 0.2903 0.2500 0.9241
C ×2 at 0.2937 0.7500 0.5541
O ×2 at 0.5020 0.7500 0.6531
O ×2 at 0.0645 0.7500 0.6301
O ×4 at 0.8070 0.9452 0.1793
O ×2 at 0.8274 0.7500 0.9083
O ×2 at 0.6047 0.2500 0.9479
O ×2 at 0.2923 0.7500 0.4029
Volume 124.0 Å³ per formula unit, formation energy −23.77 eV per formula unit

---

### NaLi3Fe4Si8O24
Space group P-1 (No. 2), 80 atoms in the conventional cell
Cell: a = 6.471 Å, b = 10.559 Å, c = 12.942 Å, α = 75.69 °, β = 84.25 °, γ = 75.70 °
Na ×2 at 0.2950 0.8758 0.8541
Li ×2 at 0.7474 0.6219 0.6312
Li ×2 at 0.2518 0.3734 0.8769
Li ×2 at 0.7455 0.1271 0.6255
Fe ×2 at 0.8977 0.8745 0.5524
Fe ×2 at 0.1038 0.6246 0.9490
Fe ×2 at 0.9004 0.3754 0.5489
Fe ×2 at 0.0996 0.1253 0.9495
Si ×2 at 0.7919 0.8794 0.8075
Si ×2 at 0.6193 0.6257 0.8955
Si ×2 at 0.7972 0.3778 0.8053
Si ×2 at 0.6130 0.1301 0.8951
Si ×2 at 0.3846 0.8698 0.6035
Si ×2 at 0.7945 0.8761 0.3096
Si ×2 at 0.2095 0.6177 0.6936
Si ×2 at 0.6102 0.6297 0.3994
O ×2 at 0.9653 0.8214 0.9006
O ×2 at 0.8053 0.5733 0.9823
O ×2 at 0.9667 0.3237 0.9008
O ×2 at 0.8901 0.9166 0.6884
O ×2 at 0.6505 0.7684 0.8184
O ×2 at 0.8016 0.0715 0.9811
O ×2 at 0.3836 0.6530 0.9485
O ×2 at 0.6462 0.5212 0.8194
O ×2 at 0.8997 0.4104 0.6867
O ×2 at 0.6517 0.2696 0.8170
O ×2 at 0.3573 0.9809 0.6744
O ×2 at 0.3750 0.1667 0.9447
O ×2 at 0.9676 0.8226 0.4033
O ×2 at 0.6241 0.8345 0.5562
O ×2 at 0.6303 0.0177 0.8263
O ×2 at 0.3453 0.7313 0.6830
O ×2 at 0.7975 0.5737 0.4865
O ×2 at 0.1158 0.5797 0.8133
O ×2 at 0.3674 0.4807 0.6711
O ×2 at 0.9702 0.3247 0.3974
O ×2 at 0.6280 0.3352 0.5512
O ×2 at 0.8981 0.9029 0.1914
O ×2 at 0.2002 0.9263 0.5153
O ×2 at 0.3562 0.2291 0.6768
Volume 414.8 Å³ per formula unit, formation energy −108.78 eV per formula unit

---

### GaBO3
Space group R-3c (No. 167), 30 atoms in the conventional cell
Cell: a = 4.555 Å, c = 14.108 Å
Ga ×6 at 0.3333 0.6667 0.1667
B ×6 at 0.6667 0.3333 0.0833
O ×18 at 0.3649 0.3333 0.0833
Volume 42.2 Å³ per formula unit, formation energy −12.56 eV per formula unit
Same arrangement of atoms: MgCO3, ScBO3, InBO3, ZnCO3

---

### Mg3Tl
Space group P6_3/mmc (No. 194), 8 atoms in the conventional cell
Cell: a = 6.307 Å, c = 5.137 Å
Mg ×6 at 0.1662 0.3324 0.2500
Tl ×2 at 0.6667 0.3333 0.2500
Volume 88.5 Å³ per formula unit, formation energy −0.32 eV per formula unit
Same arrangement of atoms: Mn3Te, Co3Pt, PmEu3, Mg3Sc